Relaxed crystal structures (computed, ±0.05 eV per atom)

MgFe2BO5
Space group Pbam (No. 55), 36 atoms in the conventional cell
Cell: a = 9.275 Å, b = 12.284 Å, c = 3.024 Å
Mg ×4 at 0.4991 0.2224 0.5000
Fe ×4 at 0.7577 0.8891 0.0000
Fe ×2 at 0.0000 0.0000 0.5000
Fe ×2 at 0.5000 0.0000 0.0000
B ×4 at 0.7689 0.1430 0.0000
O ×4 at 0.8413 0.0451 0.0000
O ×4 at 0.3853 0.0778 0.5000
O ×4 at 0.6206 0.1468 0.0000
O ×4 at 0.8910 0.8596 0.5000
O ×4 at 0.3480 0.2616 0.0000
Volume 86.1 Å³ per formula unit, formation energy -20.77 eV per formula unit

Mg6FeBO8
Space group Amm2 (No. 38), 32 atoms in the conventional cell
Cell: a = 8.065 Å, b = 6.003 Å, c = 6.056 Å
Mg ×2 at 0.5000 0.5000 0.0018
Mg ×2 at 0.0000 0.5000 0.0099
Mg ×8 at 0.7548 0.2462 0.7541
Fe ×2 at 0.5000 0.5000 0.5067
B ×2 at 0.0000 0.5000 0.5788
O ×4 at 0.8276 0.5000 0.4736
O ×4 at 0.7521 0.5000 1.0000
O ×4 at 0.5000 0.2480 0.7539
O ×4 at 0.0000 0.2966 0.7158
Volume 146.6 Å³ per formula unit, formation energy -42.30 eV per formula unit

Mg14FeBO16
Space group Pmm2 (No. 25), 32 atoms in the conventional cell
Cell: a = 8.290 Å, b = 8.487 Å, c = 4.206 Å
Mg ×1 at 0.5000 0.5000 0.9994
Mg ×1 at 0.0000 0.5000 0.9968
Mg ×2 at 0.7565 0.0000 0.4927
Mg ×2 at 0.7493 0.5000 0.5000
Mg ×2 at 0.5000 0.2470 0.4994
Mg ×2 at 0.0000 0.2551 0.4949
Mg ×4 at 0.7575 0.2507 0.0005
Fe ×1 at 0.5000 0.0000 0.9936
B ×1 at 0.0000 0.0000 0.9109
O ×2 at 0.5000 0.2471 0.9994
O ×2 at 0.0000 0.2688 0.9962
O ×4 at 0.7508 0.2451 0.5010
O ×1 at 0.5000 0.0000 0.4947
O ×1 at 0.0000 0.0000 0.5787
O ×1 at 0.5000 0.5000 0.4994
O ×1 at 0.0000 0.5000 0.4969
O ×2 at 0.8396 0.0000 0.0293
O ×2 at 0.7456 0.5000 0.9999
Volume 295.9 Å³ per formula unit, formation energy -91.74 eV per formula unit

MnFeB
Space group Fmmm (No. 69), 24 atoms in the conventional cell
Cell: a = 4.230 Å, b = 7.164 Å, c = 7.244 Å
Mn ×8 at 0.5000 0.3347 0.0000
Fe ×8 at 0.0000 0.0000 0.6667
B ×8 at 0.2500 0.7500 0.7500
Volume 27.4 Å³ per formula unit, formation energy -0.75 eV per formula unit

MnFe4B2Si
Space group I4/mcm (No. 140), 32 atoms in the conventional cell
Cell: a = 5.554 Å, c = 10.244 Å
Mn ×4 at 0.5000 0.5000 0.0000
Fe ×16 at 0.6677 0.1677 0.3620
Si ×4 at 0.0000 0.0000 0.2500
B ×8 at 0.8813 0.3813 0.5000
Volume 79.0 Å³ per formula unit, formation energy -2.26 eV per formula unit
Same arrangement of atoms: Fe4CoB2P, Fe4CoB2Si, MnFe4B2P

MoFe2B4
Space group Immm (No. 71), 14 atoms in the conventional cell
Cell: a = 2.980 Å, b = 3.092 Å, c = 12.615 Å
Fe ×4 at 0.5000 0.0000 0.8152
B ×4 at 0.5000 0.5000 0.9269
B ×4 at 0.0000 0.5000 0.8498
Mo ×2 at 0.0000 0.0000 0.0000
Volume 58.1 Å³ per formula unit, formation energy -2.28 eV per formula unit

Na3FeB2O6
Space group P2_1/c (No. 14), 48 atoms in the conventional cell
Cell: a = 5.456 Å, b = 9.163 Å, c = 11.175 Å, β = 114.65 °
Na ×4 at 0.0097 0.9392 0.1393
Na ×4 at 0.9551 0.6307 0.1264
Na ×4 at 0.4505 0.9575 0.6216
Fe ×4 at 0.5206 0.2941 0.6211
B ×4 at 0.9632 0.2990 0.1160
B ×4 at 0.4725 0.6409 0.6371
O ×4 at 0.3753 0.3055 0.4252
O ×4 at 0.8099 0.6735 0.9050
O ×4 at 0.2240 0.9053 0.3944
O ×4 at 0.6585 0.2388 0.8146
O ×4 at 0.1009 0.6630 0.3525
O ×4 at 0.5642 0.9936 0.8491
Volume 126.9 Å³ per formula unit, formation energy -27.28 eV per formula unit

Na2FeBPO7
Space group P2_1/m (No. 11), 24 atoms in the conventional cell
Cell: a = 5.118 Å, b = 6.605 Å, c = 8.877 Å, β = 92.20 °
Na ×4 at 0.2429 0.4875 0.2649
Fe ×2 at 0.7849 0.7500 0.1529
B ×2 at 0.7239 0.7500 0.4226
P ×2 at 0.7254 0.2500 0.0713
O ×2 at 0.3108 0.2500 0.4342
O ×2 at 0.9594 0.7500 0.3469
O ×2 at 0.5353 0.7500 0.3025
O ×4 at 0.7984 0.0613 0.1614
O ×2 at 0.1351 0.7500 0.0796
O ×2 at 0.4249 0.2500 0.0329
Volume 149.9 Å³ per formula unit, formation energy -26.14 eV per formula unit